# Crystal structures (computed, ±3 kJ/mol per atom)

### Al2SiO5
Space group Cmcm (No. 63), 32 atoms in the conventional cell
Cell: a = 3.518 Å, b = 9.149 Å, c = 9.041 Å
Al ×8 at 0.0000 0.1353 0.4326
Si ×4 at 0.0000 0.1846 0.7500
O ×8 at 0.0000 0.3128 0.5899
O ×8 at 0.0000 0.0551 0.6181
O ×4 at 0.5000 0.2391 0.7500
Volume 72.7 Å³ per formula unit, formation energy -2526 kJ/mol

---

### Al2Si2O9
Space group Cc (No. 9), 52 atoms in the conventional cell
Cell: a = 5.242 Å, b = 9.004 Å, c = 13.503 Å, β = 97.29 °
Al ×4 at 0.7064 0.0979 0.5055
Al ×4 at 0.7579 0.7821 0.5050
Si ×4 at 0.5205 0.9316 0.3015
Si ×4 at 0.0047 0.7600 0.3028
O ×4 at 0.6086 0.9400 0.4221
O ×4 at 0.0053 0.7399 0.4231
O ×4 at 0.5161 0.6409 0.4613
O ×4 at 0.0339 0.5968 0.2567
O ×4 at 0.7359 0.3649 0.2792
O ×4 at 0.7302 0.8280 0.2571
O ×4 at 0.8720 0.0591 0.0867
O ×4 at 0.4427 0.8717 0.0831
O ×4 at 0.9508 0.7624 0.0529
Volume 158.0 Å³ per formula unit, formation energy -3063 kJ/mol

---

### Al2SiO5
Space group P-1 (No. 2), 32 atoms in the conventional cell
Cell: a = 5.253 Å, b = 8.424 Å, c = 8.444 Å, α = 69.72 °, β = 77.49 °, γ = 79.66 °
Al ×2 at 0.2175 0.8309 0.6849
Al ×2 at 0.7376 0.9949 0.0548
Al ×2 at 0.3262 0.1871 0.1949
Al ×2 at 0.1211 0.8184 0.3294
Si ×2 at 0.5776 0.6081 0.5731
Si ×2 at 0.0133 0.5486 0.6701
O ×2 at 0.9953 0.6496 0.8022
O ×2 at 0.4081 0.1520 0.9945
O ×2 at 0.6494 0.2303 0.5166
O ×2 at 0.9476 0.1276 0.8795
O ×2 at 0.5021 0.6712 0.7491
O ×2 at 0.8775 0.7049 0.5078
O ×2 at 0.6790 0.5346 0.3817
O ×2 at 0.9098 0.9600 0.6759
O ×2 at 0.7915 0.4287 0.6848
O ×2 at 0.6263 0.0390 0.2515
Volume 85.0 Å³ per formula unit, formation energy -2389 kJ/mol

---

### AlSi2O6
Space group P2_1 (No. 4), 36 atoms in the conventional cell
Cell: a = 7.725 Å, b = 8.424 Å, c = 7.743 Å, β = 93.73 °
Al ×2 at 0.4233 0.7379 0.6049
Al ×2 at 0.0934 0.5173 0.0854
Si ×2 at 0.3225 0.0099 0.8791
Si ×2 at 0.4042 0.7717 0.1663
Si ×2 at 0.1375 0.4820 0.6837
Si ×2 at 0.1576 0.2290 0.4098
O ×2 at 0.1196 0.0410 0.8810
O ×2 at 0.3857 0.8106 0.3779
O ×2 at 0.1473 0.4585 0.8870
O ×2 at 0.3558 0.2014 0.3811
O ×2 at 0.3683 0.8945 0.7266
O ×2 at 0.2315 0.6700 0.1543
O ×2 at 0.3039 0.5690 0.6146
O ×2 at 0.1263 0.3545 0.2416
O ×2 at 0.4215 0.1793 0.8628
O ×2 at 0.3970 0.9353 0.0642
O ×2 at 0.1147 0.3117 0.5862
O ×2 at 0.0379 0.0790 0.3768
Volume 125.7 Å³ per formula unit, formation energy -2442 kJ/mol

---

### AlSi3O8
Space group P-1 (No. 2), 24 atoms in the conventional cell
Cell: a = 7.118 Å, b = 7.598 Å, c = 7.714 Å, α = 112.12 °, β = 110.60 °, γ = 100.65 °
Al ×2 at 0.6741 0.1765 0.4436
Si ×2 at 0.7658 0.7967 0.1770
Si ×2 at 0.8259 0.1560 0.8667
Si ×2 at 0.7108 0.4029 0.2019
O ×2 at 0.3786 0.0623 0.3018
O ×2 at 0.4598 0.3159 0.0351
O ×2 at 0.8206 0.6362 0.2592
O ×2 at 0.7213 0.2410 0.7059
O ×2 at 0.9482 0.8616 0.1073
O ×2 at 0.7361 0.3805 0.4043
O ×2 at 0.7670 0.9894 0.3535
O ×2 at 0.8296 0.2697 0.0880
Volume 168.3 Å³ per formula unit, formation energy -3358 kJ/mol

---

### AlSi2O6
Space group P1 (No. 1), 36 atoms in the conventional cell
Cell: a = 8.931 Å, b = 9.142 Å, c = 9.401 Å, α = 85.21 °, β = 89.73 °, γ = 78.31 °
Al ×1 at 0.3701 0.0829 0.0926
Al ×1 at 0.1405 0.6513 0.8793
Al ×1 at 0.8517 0.9135 0.3386
Al ×1 at 0.6668 0.9181 0.9365
Si ×1 at 0.1292 0.0670 0.3120
Si ×1 at 0.3080 0.9174 0.8645
Si ×1 at 0.8939 0.6610 0.1230
Si ×1 at 0.9020 0.8793 0.6884
Si ×1 at 0.9089 0.3269 0.1174
Si ×1 at 0.6644 0.1515 0.1546
Si ×1 at 0.1273 0.1004 0.6311
Si ×1 at 0.1075 0.3204 0.8592
O ×1 at 0.0316 0.6928 0.0296
O ×1 at 0.0349 0.9374 0.3385
O ×1 at 0.1695 0.0320 0.9551
O ×1 at 0.9535 0.3320 0.9487
O ×1 at 0.9809 0.0230 0.6618
O ×1 at 0.7331 0.0343 0.0389
O ×1 at 0.2836 0.9944 0.7040
O ×1 at 0.7086 0.0667 0.3101
O ×1 at 0.7285 0.7293 0.0277
O ×1 at 0.2305 0.1724 0.9536
O ×1 at 0.0337 0.2063 0.2088
O ×1 at 0.0221 0.7328 0.7351
O ×1 at 0.1869 0.4583 0.8636
O ×1 at 0.9069 0.4885 0.1723
O ×1 at 0.8351 0.8404 0.5283
O ×1 at 0.1542 0.1318 0.4650
O ×1 at 0.4844 0.2015 0.1249
O ×1 at 0.4588 0.9518 0.9516
O ×1 at 0.2892 0.0108 0.2373
O ×1 at 0.2883 0.7513 0.8866
O ×1 at 0.8359 0.7576 0.2520
O ×1 at 0.7445 0.9111 0.7708
O ×1 at 0.7398 0.2976 0.1313
O ×1 at 0.0951 0.2564 0.7074
Volume 187.2 Å³ per formula unit, formation energy -2448 kJ/mol